## Relaxed crystal structures (calculated, ±5 kJ/mol per atom)

### Li3Ni3Fe2O10
Space group P1 (No. 1), 18 atoms in the conventional cell
Cell: a = 4.937 Å, b = 4.994 Å, c = 7.543 Å, α = 107.24 °, β = 103.21 °, γ = 99.95 °
Li ×1; neighbours 6 O at 1.92–2.48 Å
Li ×1; neighbours 6 O at 1.96–2.24 Å
Li ×1; neighbours 6 O at 2.01–2.15 Å
Fe ×1; neighbours 6 O at 1.80–2.30 Å
Fe ×1; neighbours 6 O at 1.75–2.38 Å
Ni ×1; neighbours 6 O at 1.86–2.13 Å
Ni ×1; neighbours 6 O at 1.86–2.15 Å
Ni ×1; neighbours 6 O at 1.88–2.01 Å
O ×1; neighbours 3 Ni at 1.90 Å, 1 Li at 2.12 Å, 1 Fe at 2.30 Å
O ×1; neighbours 2 Fe at 1.75–2.01 Å, 2 Li at 1.92–2.01 Å
O ×1; neighbours 3 Ni at 1.91–2.13 Å, 1 Fe at 1.93 Å, 1 Li at 2.24 Å
O ×1; neighbours 1 Fe at 1.80 Å, 1 Ni at 1.86 Å, 2 Li at 2.00–2.05 Å
O ×1; neighbours 2 Ni at 1.88 Å, 1 Fe at 1.96 Å, 2 Li at 2.12–2.48 Å
O ×1; neighbours 2 Ni at 1.86–2.03 Å, 1 Fe at 1.89 Å, 1 Li at 2.08 Å
O ×1; neighbours 1 Fe at 1.85 Å, 1 Ni at 1.88 Å, 3 Li at 1.96–2.14 Å
O ×1; neighbours 1 Fe at 1.87 Å, 3 Ni at 2.00–2.15 Å, 1 Li at 2.07 Å
O ×1; neighbours 2 Fe at 1.81–1.98 Å, 3 Li at 2.03–2.15 Å
O ×1; neighbours 3 Ni at 1.90–2.01 Å, 2 Li at 2.12–2.33 Å, 1 Fe at 2.38 Å
Volume 167.1 Å³ per formula unit, formation energy -2466 kJ/mol

### Sr2Cu3La2FeO10
Space group Pbam (No. 55), 36 atoms in the conventional cell
Cell: a = 10.702 Å, b = 10.704 Å, c = 3.880 Å
Sr ×4; neighbours 10 O at 2.58–2.91 Å
La ×4; neighbours 10 O at 2.51–2.78 Å
Fe ×2; neighbours 6 O at 1.94–1.98 Å
Cu ×2; neighbours 4 O at 1.85–1.94 Å
Cu ×4; neighbours 5 O at 1.87–2.35 Å
O ×4; neighbours 1 Cu at 1.87 Å, 1 Fe at 1.96 Å, 2 Sr at 2.58 Å, 2 La at 2.77 Å
O ×4; neighbours 1 Cu at 1.87 Å, 1 Fe at 1.98 Å, 2 La at 2.51 Å, 2 Sr at 2.91 Å
O ×4; neighbours 2 Cu at 1.85–2.35 Å, 2 La at 2.54 Å, 2 Sr at 2.69 Å
O ×2; neighbours 2 Fe at 1.94 Å, 2 La at 2.61 Å, 2 Sr at 2.64 Å
O ×4; neighbours 2 Cu at 1.94 Å, 2 Sr at 2.68–2.71 Å, 2 La at 2.69–2.70 Å
O ×2; neighbours 2 Cu at 1.94 Å, 2 Sr at 2.74 Å, 2 La at 2.78 Å
Volume 222.2 Å³ per formula unit, formation energy -4030 kJ/mol

### Ba2Ge2Se5
Space group Pnma (No. 62), 36 atoms in the conventional cell
Cell: a = 12.517 Å, b = 9.092 Å, c = 9.125 Å
Ba ×8; neighbours 8 Se at 3.33–3.50 Å
Ge ×4; neighbours 3 Se at 2.44–2.66 Å
Ge ×4; neighbours 4 Se at 2.32–2.36 Å
Se ×4; neighbours 1 Ge at 2.44 Å, 4 Ba at 3.34–3.40 Å
Se ×4; neighbours 1 Ge at 2.32 Å, 4 Ba at 3.38–3.39 Å
Se ×4; neighbours 1 Ge at 2.35 Å, 4 Ba at 3.33–3.41 Å
Se ×8; neighbours 2 Ge at 2.36–2.66 Å, 2 Ba at 3.36–3.50 Å
Volume 259.6 Å³ per formula unit, formation energy -1147 kJ/mol

### Al2H8Si3N2O10
Space group Fdd2 (No. 43), 200 atoms in the conventional cell
Cell: a = 18.038 Å, b = 18.187 Å, c = 6.500 Å
Al ×16; neighbours 4 O at 1.73–1.75 Å
Si ×8; neighbours 4 O at 1.61–1.63 Å
Si ×16; neighbours 4 O at 1.60–1.64 Å
H ×16; neighbours 1 N at 1.02 Å
H ×16; neighbours 1 N at 1.03 Å
H ×16; neighbours 1 N at 1.04 Å
H ×16; neighbours 1 N at 1.04 Å
N ×16; neighbours 4 H at 1.02 Å
O ×16; neighbours 1 Si at 1.61 Å, 1 Al at 1.75 Å
O ×16; neighbours 1 Si at 1.62 Å, 1 Al at 1.74 Å
O ×16; neighbours 1 Si at 1.61 Å, 1 Al at 1.74 Å
O ×16; neighbours 1 Si at 1.60 Å, 1 Al at 1.73 Å
O ×16; neighbours 2 Si at 1.63 Å
Volume 266.6 Å³ per formula unit, formation energy -5094 kJ/mol

### Ba3AsN
Space group Pm-3m (No. 221), 5 atoms in the conventional cell
Cell: a = 5.384 Å
Ba ×3; neighbours 2 N at 2.69 Å, 4 As at 3.81 Å
As ×1; neighbours 12 Ba at 3.81 Å
N ×1; neighbours 6 Ba at 2.69 Å
Volume 156.1 Å³ per formula unit, formation energy -422 kJ/mol

### Pr3PbC
Space group Pmmm (No. 47), 5 atoms in the conventional cell
Cell: a = 3.655 Å, b = 5.056 Å, c = 6.894 Å
Pr ×2; neighbours 2 C at 2.54 Å, 12 Pr at 3.36–5.06 Å, 4 Pb at 3.54 Å
Pr ×1; neighbours 2 C at 2.53 Å, 2 Pb at 3.45 Å, 12 Pr at 3.59–5.06 Å
Pb ×1; neighbours 10 Pr at 3.45–3.54 Å
C ×1; neighbours 6 Pr at 2.53–2.54 Å
Volume 127.4 Å³ per formula unit, formation energy -252 kJ/mol

### Fe2V3O8
Space group P6_3mc (No. 186), 26 atoms in the conventional cell
Cell: a = 5.693 Å, c = 9.391 Å
V ×6; neighbours 6 O at 1.87–2.07 Å, 2 V at 2.55 Å
Fe ×2; neighbours 4 O at 1.88 Å
Fe ×2; neighbours 6 O at 1.97–2.05 Å
O ×6; neighbours 2 Fe at 1.88–2.05 Å, 2 V at 2.07 Å
O ×6; neighbours 2 V at 1.87 Å, 1 Fe at 1.97 Å
O ×2; neighbours 3 V at 1.92 Å
O ×2; neighbours 1 Fe at 1.88 Å, 3 V at 2.06 Å
Volume 131.8 Å³ per formula unit, formation energy -2782 kJ/mol

### Sn5P2O10
Space group P-1 (No. 2), 34 atoms in the conventional cell
Cell: a = 7.120 Å, b = 7.145 Å, c = 12.842 Å, α = 88.09 °, β = 85.74 °, γ = 61.26 °
Sn ×2; neighbours 3 O at 2.06–2.15 Å
Sn ×2; neighbours 4 O at 2.07–2.78 Å
Sn ×2; neighbours 4 O at 2.10–2.50 Å
Sn ×2; neighbours 4 O at 2.07–2.78 Å
Sn ×2; neighbours 5 O at 2.10–2.91 Å
P ×2; neighbours 4 O at 1.53–1.56 Å
P ×2; neighbours 4 O at 1.53–1.55 Å
O ×2; neighbours 1 P at 1.56 Å, 2 Sn at 2.22–2.34 Å
O ×2; neighbours 3 Sn at 2.06 Å
O ×2; neighbours 1 P at 1.54 Å, 2 Sn at 2.15–2.78 Å
O ×2; neighbours 1 P at 1.53 Å, 1 Sn at 2.16 Å
O ×2; neighbours 1 P at 1.54 Å, 2 Sn at 2.12–2.91 Å
O ×2; neighbours 1 P at 1.55 Å, 2 Sn at 2.23–2.50 Å
O ×2; neighbours 1 P at 1.53 Å, 1 Sn at 2.11 Å
O ×2; neighbours 1 P at 1.53 Å, 1 Sn at 2.11 Å
O ×2; neighbours 1 P at 1.55 Å, 3 Sn at 2.23–2.83 Å
O ×2; neighbours 3 Sn at 2.08–2.10 Å
Volume 285.6 Å³ per formula unit, formation energy -3206 kJ/mol


## Relaxed crystal structure (±3 kJ/mol per atom)

BaPr2Se4
Space group I-42d (No. 122), 28 atoms in the conventional cell
Cell: a = 9.111 Å, c = 9.059 Å
Ba ×4 at 0.5000 0.5000 0.5000; neighbours 8 Se at 3.16–3.30 Å
Pr ×8 at 0.7500 0.6252 0.8750; neighbours 8 Se at 2.96–3.28 Å
Se ×16 at 0.8318 0.5781 0.5625; neighbours 4 Pr at 2.96–3.28 Å, 2 Ba at 3.16–3.30 Å
Volume 188.0 Å³ per formula unit, formation energy -1530 kJ/mol